# Relaxed crystal structures (computed, from a machine-learned potential, ±0.05 eV per atom)

CaHo2S4
Space group Pnma (No. 62), 28 atoms in the conventional cell
Cell: a = 12.902 Å, b = 3.871 Å, c = 12.989 Å
Ca ×4 at 0.3689 0.2500 0.4180; neighbours 7 S at 2.87–3.01 Å
Ho ×4 at 0.1080 0.2500 0.5848; neighbours 6 S at 2.69–2.79 Å
Ho ×4 at 0.1446 0.2500 0.2042; neighbours 6 S at 2.69–2.73 Å
S ×4 at 0.2188 0.2500 0.7636; neighbours 3 Ho at 2.73 Å, 2 Ca at 3.01 Å
S ×4 at 0.2568 0.2500 0.0270; neighbours 3 Ho at 2.71 Å, 2 Ca at 2.89 Å
S ×4 at 0.4714 0.2500 0.6186; neighbours 2 Ho at 2.69 Å, 3 Ca at 2.87–2.92 Å
S ×4 at 0.0334 0.2500 0.3833; neighbours 4 Ho at 2.69–2.79 Å
Volume 162.2 Å³ per formula unit, formation energy −16.91 eV per formula unit

---

MoRhPd2
Space group R3m (No. 160), 12 atoms in the conventional cell
Cell: a = 2.735 Å, c = 26.778 Å
Mo ×3 at 0.3333 0.6667 0.6652; neighbours 3 Rh at 2.65 Å, 3 Pd at 2.73 Å, 6 Mo at 2.74 Å
Pd ×3 at 0.0000 0.0000 0.5005; neighbours 9 Pd at 2.74–2.78 Å, 3 Rh at 2.77 Å
Pd ×3 at 0.3333 0.6667 0.4152; neighbours 3 Mo at 2.73 Å, 9 Pd at 2.74–2.78 Å
Rh ×3 at 0.6667 0.3333 0.5857; neighbours 3 Mo at 2.65 Å, 6 Rh at 2.74 Å, 3 Pd at 2.77 Å
Volume 57.8 Å³ per formula unit, formation energy −0.31 eV per formula unit
Same arrangement of atoms: Pd2AgAu

---

U2SiO10
Space group P1 (No. 1), 26 atoms in the conventional cell
Cell: a = 6.958 Å, b = 6.963 Å, c = 10.249 Å, α = 109.71 °, β = 109.79 °, γ = 90.15 °
U ×1 at 0.4218 0.9282 0.8558; neighbours 7 O at 1.79–2.50 Å
U ×1 at 0.0652 0.5720 0.1444; neighbours 7 O at 1.79–2.50 Å
U ×1 at 0.8159 0.8215 0.6441; neighbours 7 O at 1.79–2.50 Å
U ×1 at 0.1708 0.1781 0.3556; neighbours 7 O at 1.79–2.49 Å
Si ×1 at 0.2437 0.7499 0.4999; neighbours 4 O at 1.62 Å
Si ×1 at 0.9938 0.0001 0.0001; neighbours 4 O at 1.62 Å
O ×1 at 0.4090 0.6578 0.8244; neighbours 1 U at 1.80 Å
O ×1 at 0.8319 0.5879 0.1826; neighbours 1 U at 1.79 Å
O ×1 at 0.3368 0.5907 0.1791; neighbours 1 U at 1.80 Å
O ×1 at 0.4001 0.1583 0.8135; neighbours 1 U at 1.79 Å
O ×1 at 0.8359 0.0919 0.6755; neighbours 1 U at 1.80 Å
O ×1 at 0.4078 0.1609 0.3210; neighbours 1 U at 1.80 Å
O ×1 at 0.8993 0.1607 0.3174; neighbours 1 U at 1.79 Å
O ×1 at 0.8351 0.5915 0.6866; neighbours 1 U at 1.79 Å
O ×1 at 0.7585 0.9449 0.8822; neighbours 1 Si at 1.62 Å, 2 U at 2.26–2.47 Å
O ×1 at 0.0474 0.8793 0.1157; neighbours 1 Si at 1.62 Å, 2 U at 2.25–2.49 Å
O ×1 at 0.0505 0.2355 0.1170; neighbours 1 Si at 1.62 Å, 2 U at 2.26–2.47 Å
O ×1 at 0.1158 0.9436 0.8852; neighbours 1 Si at 1.62 Å, 2 U at 2.25–2.50 Å
O ×1 at 0.4805 0.8065 0.6148; neighbours 1 Si at 1.62 Å, 2 U at 2.25–2.50 Å
O ×1 at 0.1821 0.8709 0.3844; neighbours 1 Si at 1.62 Å, 2 U at 2.25–2.50 Å
O ×1 at 0.1831 0.5146 0.3829; neighbours 1 Si at 1.62 Å, 2 U at 2.26–2.47 Å
O ×1 at 0.1261 0.8047 0.6177; neighbours 1 Si at 1.62 Å, 2 U at 2.26–2.47 Å
O ×1 at 0.5237 0.9519 0.0529; neighbours 1 U at 1.85 Å
O ×1 at 0.0462 0.4736 0.9483; neighbours 1 U at 1.85 Å
O ×1 at 0.7212 0.7976 0.4471; neighbours 1 U at 1.85 Å
O ×1 at 0.3477 0.2773 0.5518; neighbours 1 U at 1.85 Å
Volume 218.0 Å³ per formula unit, formation energy −28.78 eV per formula unit

---

CaAg2Pb
Space group I4/mmm (No. 139), 8 atoms in the conventional cell
Cell: a = 5.013 Å, c = 6.982 Å
Ca ×2 at 0.0000 0.0000 0.0000; neighbours 8 Ag at 3.05 Å, 6 Pb at 3.49–3.54 Å
Ag ×4 at 0.5000 0.0000 0.7500; neighbours 4 Ca at 3.05 Å, 4 Pb at 3.05 Å, 6 Ag at 3.49–3.54 Å
Pb ×2 at 0.5000 0.5000 0.0000; neighbours 8 Ag at 3.05 Å, 6 Ca at 3.49–3.54 Å
Volume 87.7 Å³ per formula unit, formation energy −1.01 eV per formula unit
Same arrangement of atoms: MnNi2Ga, MgAu2Ga, LiZrPd2, TiCuAu2

---

Ca2Gd3Si3O13
Space group P6_3/m (No. 176), 42 atoms in the conventional cell
Cell: a = 9.410 Å, c = 6.880 Å
Ca ×4 at 0.3333 0.6667 0.4978; neighbours 9 O at 2.38–2.87 Å
Gd ×6 at 0.2560 0.2477 0.7500; neighbours 7 O at 2.29–2.51 Å
Si ×6 at 0.0242 0.3908 0.7500; neighbours 4 O at 1.61–1.63 Å
O ×6 at 0.1180 0.5898 0.7500; neighbours 1 Si at 1.62 Å, 1 Gd at 2.29 Å, 2 Ca at 2.48 Å
O ×12 at 0.0893 0.3299 0.5659; neighbours 1 Si at 1.63 Å, 2 Gd at 2.29–2.42 Å, 1 Ca at 2.87 Å
O ×6 at 0.4773 0.1726 0.7500; neighbours 1 Si at 1.61 Å, 2 Ca at 2.38 Å, 1 Gd at 2.51 Å
O ×2 at 0.0000 0.0000 0.7500; neighbours 3 Gd at 2.37 Å
Volume 263.8 Å³ per formula unit, formation energy −73.14 eV per formula unit
Same arrangement of atoms: Ca2Y3Si3O13

---

LiMg14BO16
Space group Pmm2 (No. 25), 32 atoms in the conventional cell
Cell: a = 8.157 Å, b = 8.506 Å, c = 4.198 Å
Li ×1 at 0.0000 0.0000 0.9968; neighbours 4 O at 2.08–2.11 Å
Mg ×1 at 0.0000 0.5000 0.0001; neighbours 6 O at 2.01–2.17 Å
Mg ×1 at 0.5000 0.5000 0.9975; neighbours 6 O at 1.98–2.10 Å
Mg ×2 at 0.2538 0.0000 0.4931; neighbours 6 O at 2.04–2.31 Å
Mg ×2 at 0.2480 0.5000 0.5002; neighbours 6 O at 2.02–2.17 Å
Mg ×2 at 0.0000 0.2417 0.5005; neighbours 6 O at 2.05–2.20 Å
Mg ×2 at 0.5000 0.2557 0.4959; neighbours 6 O at 2.03–2.20 Å
Mg ×4 at 0.2543 0.2529 0.0008; neighbours 6 O at 2.01–2.24 Å
B ×1 at 0.5000 0.0000 0.9081; neighbours 3 O at 1.39–1.45 Å
O ×2 at 0.0000 0.2449 0.0003; neighbours 5 Mg at 2.08–2.17 Å, 1 Li at 2.08 Å
O ×2 at 0.5000 0.2670 0.9974; neighbours 5 Mg at 1.98–2.11 Å
O ×4 at 0.2513 0.2445 0.5011; neighbours 6 Mg at 2.03–2.17 Å
O ×1 at 0.0000 0.0000 0.4987; neighbours 4 Mg at 2.06 Å, 2 Li at 2.09–2.11 Å
O ×1 at 0.5000 0.0000 0.5765; neighbours 1 B at 1.39 Å, 4 Mg at 2.04–2.20 Å
O ×1 at 0.0000 0.5000 0.5001; neighbours 6 Mg at 2.02–2.20 Å
O ×1 at 0.5000 0.5000 0.4976; neighbours 6 Mg at 2.06–2.10 Å
O ×2 at 0.3315 0.0000 0.0219; neighbours 1 B at 1.45 Å, 4 Mg at 2.08–2.31 Å
O ×2 at 0.2467 0.5000 0.0001; neighbours 6 Mg at 2.01–2.10 Å
Volume 291.3 Å³ per formula unit, formation energy −95.63 eV per formula unit

---

Ti4CoNiIn2
Space group R-3m (No. 166), 24 atoms in the conventional cell
Cell: a = 4.518 Å, c = 22.120 Å
Ti ×6 at 0.3333 0.6667 0.7916; neighbours 1 Co at 2.76 Å, 4 In at 2.77 Å, 3 Ni at 2.77 Å, 6 Ti at 3.19 Å
Ti ×6 at 0.6667 0.3333 0.9583; neighbours 4 In at 2.76 Å, 1 Ni at 2.76 Å, 3 Co at 2.77 Å, 6 Ti at 3.19 Å
In ×6 at 0.0000 0.0000 0.7499; neighbours 8 Ti at 2.76 Å, 3 Co at 3.19 Å, 3 Ni at 3.20 Å
Co ×3 at 0.0000 0.0000 0.0000; neighbours 8 Ti at 2.76 Å, 6 In at 3.19 Å
Ni ×3 at 0.6667 0.3333 0.8333; neighbours 8 Ti at 2.76 Å, 6 In at 3.20 Å
Volume 130.4 Å³ per formula unit, formation energy −1.27 eV per formula unit
Same arrangement of atoms: CrNiCu4Sn2, Mn2Fe4SiGe, Mn2Pd4SnSb, VMnFe4Si2

---

MgV3O4F4
Space group P1 (No. 1), 12 atoms in the conventional cell
Cell: a = 3.049 Å, b = 4.688 Å, c = 9.558 Å, α = 89.95 °, β = 89.67 °, γ = 89.93 °
Mg ×1 at 0.7470 0.0314 0.1350; neighbours 6 F at 1.95–1.99 Å
V ×1 at 0.2515 0.9729 0.8435; neighbours 3 O at 1.84–1.94 Å, 3 F at 2.07 Å
V ×1 at 0.2467 0.5370 0.3865; neighbours 3 O at 1.84–1.97 Å, 3 F at 2.07–2.11 Å, 2 V at 2.84–2.86 Å
V ×1 at 0.7489 0.4677 0.6366; neighbours 6 O at 1.85–2.00 Å, 2 V at 2.84–2.86 Å
O ×1 at 0.7586 0.7104 0.4774; neighbours 3 V at 1.90–1.97 Å
O ×1 at 0.2519 0.6646 0.7244; neighbours 3 V at 1.84–1.98 Å
O ×1 at 0.2562 0.2890 0.5361; neighbours 3 V at 1.84–2.00 Å
O ×1 at 0.7533 0.1784 0.7686; neighbours 3 V at 1.85–1.94 Å
F ×1 at 0.2461 0.8304 0.2252; neighbours 2 Mg at 1.99 Å, 1 V at 2.07 Å
F ×1 at 0.7499 0.7921 0.9627; neighbours 1 Mg at 1.99 Å, 2 V at 2.08 Å
F ×1 at 0.7417 0.3407 0.2720; neighbours 1 Mg at 1.95 Å, 2 V at 2.07–2.11 Å
F ×1 at 0.2482 0.1979 0.0301; neighbours 2 Mg at 1.98 Å, 1 V at 2.07 Å
Volume 136.6 Å³ per formula unit, formation energy −35.11 eV per formula unit